Crystal structures (computed, from a machine-learned potential, ±0.7 kcal/mol per atom)

### SnO2
Space group R-3m (No. 166), 9 atoms in the conventional cell
Cell: a = 3.191 Å, c = 12.694 Å
Sn ×3; neighbours 6 O at 2.08 Å
O ×6; neighbours 3 Sn at 2.08 Å
Volume 37.3 Å³ per formula unit, formation energy -123 kcal/mol

---

### SnO2
Space group Pnma (No. 62), 24 atoms in the conventional cell
Cell: a = 9.077 Å, b = 3.164 Å, c = 11.128 Å
Sn ×4; neighbours 6 O at 2.05–2.08 Å
Sn ×4; neighbours 6 O at 2.04–2.09 Å
O ×4; neighbours 3 Sn at 2.06–2.09 Å
O ×4; neighbours 3 Sn at 2.04–2.06 Å
O ×4; neighbours 3 Sn at 2.06–2.08 Å
O ×4; neighbours 3 Sn at 2.05–2.08 Å
Volume 39.9 Å³ per formula unit, formation energy -129 kcal/mol

---

### SnO2
Space group Pbcn (No. 60), 36 atoms in the conventional cell
Cell: a = 4.683 Å, b = 5.716 Å, c = 15.784 Å
Sn ×8; neighbours 6 O at 2.05 Å
Sn ×4; neighbours 6 O at 2.01–2.08 Å
O ×8; neighbours 3 Sn at 2.05 Å
O ×8; neighbours 3 Sn at 2.01–2.08 Å
O ×8; neighbours 3 Sn at 2.05 Å
Volume 35.2 Å³ per formula unit, formation energy -138 kcal/mol